Mixtures of solids and their lowest-energy products at 0 K (calculated, machine-learned potential)

ZnI2 + TiI4: no products of lower energy found

PmN + CeN: no products of lower energy found


2 TiBr4 + Co -> CoBr2 + 2 TiBr3   -17 ± 5 kcal/mol
EuBr2 + PrBr3: no products of lower energy found
NdCl3 + 3 CsCl -> Cs3NdCl6   -11 ± 1.7 kcal/mol
Sb2S3 + 5 PtS -> 4 PtS2 + PtSb2   -10 ± 8 kcal/mol
NaF + Lu: no products of lower energy found
CoCl2 + Pb -> Co + PbCl2   -11 ± 1.8 kcal/mol


PdF2 + Eu → Pd + EuF2
Formation energies (kJ/mol): PdF2 −360; Eu 0; Pd 0; EuF2 −1205.
ΔE = 1×(0) + 1×(−1205) − 1×(−360) − 1×(0) = −845 ± 8 kJ/mol

ZnBr2 + WBr6: no products of lower energy found

Ce2S3 + Bi2S3: no products of lower energy found

Hg2I2 + 2 K → 2 Hg + 2 KI
Formation energies (kJ/mol): Hg2I2 −115; K 0; Hg 0; KI −329.
ΔE = 2×(0) + 2×(−329) − 1×(−115) − 2×(0) = −543 ± 11 kJ/mol

3 OsBr4 + 4 Ac → 3 Os + 4 AcBr3
Formation energies (kJ/mol): OsBr4 −59.8; Ac 0.0; Os 0.0; AcBr3 −920.4.
ΔE = 3×(0.0) + 4×(−920.4) − 3×(−59.8) − 4×(0.0) ≈ −3502 ± 40 kJ/mol

MoS2 + Pm2S3: no products of lower energy found

CdBr2 + 2 Na → Cd + 2 NaBr
Formation energies (kJ/mol): CdBr2 −305; Na 0; Cd 0; NaBr −355.
ΔE = 1×(0) + 2×(−355) − 1×(−305) − 2×(0) = −405 ± 10 kJ/mol

BeF2 + UF6: no products of lower energy found


Lu2Se3 + 3 La2Se3 = 2 La3LuSe6   -45 ± 60 kJ/mol
TcI4 + 2 Be = Tc + 2 BeI2   -362 ± 13 kJ/mol
La2O3 + Tl: no products of lower energy found
PrF3 + BaF2: no products of lower energy found


RbCl + Er: no products of lower energy found
Sb2Se3 + Sm2Se3: no products of lower energy found
PrF3 + GeF4: no products of lower energy found
3 GeSe2 + 11 Ni → Ni5Ge3 + 6 NiSe   −111 ± 18 kcal/mol
2 PbSe + Mo → 2 Pb + MoSe2   −6 ± 4 kcal/mol
GaI3 + TiI4: no products of lower energy found
CrBr3 + Pm → Cr + PmBr3   −98 ± 2 kcal/mol
CrI3 + HgI2: no products of lower energy found


Bi2Te3 + 3 Zn = 2 Bi + 3 ZnTe   -2.78 ± 0.3 eV
BI3 + In = B + InI3   -1.90 ± 0.1 eV
Rh2S3 + Sm2S3: no products of lower energy found